## Eu3TaO7 polymorphs (computed, ±1.7 kcal/mol)

a) Cmcm, 149.7 Å³ per formula unit, relative energy 0.0 kcal/mol; a = 7.452 Å, b = 10.620 Å, c = 7.567 Å
   Eu (0.234, 0.233, 0.250): 7 O at 2.23–2.53 Å
   Eu (0.500, 0.000, 0.000): 8 O at 2.33–2.63 Å
   Ta (0.000, 0.000, 0.000): 6 O at 1.98–2.00 Å
   O (0.500, 0.864, 0.250): 4 Eu at 2.23–2.38 Å
   O (0.500, 0.560, 0.250): 2 Ta at 2.00 Å, 2 Eu at 2.53 Å
   O (0.804, 0.876, 0.029): 1 Ta at 1.98 Å, 3 Eu at 2.32–2.63 Å
   O (0.500, 0.129, 0.250): 4 Eu at 2.27–2.33 Å
b) C222_1, 149.7 Å³ per formula unit, relative energy 0.0 kcal/mol; a = 7.451 Å, b = 10.622 Å, c = 7.566 Å
   Eu (0.234, 0.233, 0.249): 7 O at 2.23–2.53 Å
   Eu (0.502, 0.000, 0.000): 8 O at 2.33–2.65 Å
   Ta (0.000, 0.000, 0.000): 6 O at 1.97–2.00 Å
   O (0.500, 0.864, 0.250): 4 Eu at 2.23–2.38 Å
   O (0.500, 0.560, 0.250): 2 Ta at 2.00 Å, 2 Eu at 2.53 Å
   O (0.804, 0.876, 0.029): 1 Ta at 1.98 Å, 3 Eu at 2.31–2.61 Å
   O (0.500, 0.129, 0.250): 4 Eu at 2.27–2.33 Å
   O (0.806, 0.876, 0.470): 1 Ta at 1.97 Å, 3 Eu at 2.31–2.65 Å


## Eu3W polymorphs (±7 meV/atom)

a) P6_3/mmc, 116.5 Å³ per formula unit, relative energy 0 meV/atom
   Eu: 12 Eu at 3.31–4.79 Å, 4 W at 3.31–3.53 Å
   W: 12 Eu at 3.31–3.53 Å
b) Fm-3m, 117.5 Å³ per formula unit, relative energy 27 meV/atom
   Eu: 4 W at 3.37 Å, 10 Eu at 3.37–3.89 Å
   Eu: 8 Eu at 3.37 Å, 6 W at 3.89 Å
   W: 14 Eu at 3.37–3.89 Å


## EuBO3 polymorphs

a) Ama2, 61.0 Å³ per formula unit, relative energy 64 meV/atom; a = 8.720 Å, b = 6.631 Å, c = 4.223 Å
   Eu: 8 O at 2.27–2.72 Å
   B: 3 O at 1.37–1.39 Å
   O: 1 B at 1.37–1.39 Å, 2 to 3 Eu at 2.27–2.72 Å

b) P-1, 57.7 Å³ per formula unit, relative energy 0 meV/atom; a = 6.203 Å, b = 6.435 Å, c = 6.446 Å, α = 93.1 °, β = 107.8 °, γ = 107.4 °
   Eu: 8 to 9 O at 2.26–3.25 Å
   B: 3 O at 1.35–1.40 Å
   O: 1 B at 1.35–1.40 Å, 2 to 3 Eu at 2.26–3.25 Å


## EuBr2 polymorphs

1) P4_2/mnm, 113.3 Å³ per formula unit, relative energy 61 meV/atom; a = 7.013 Å, c = 4.607 Å
   Eu (0.000, 0.000, 0.000): 6 Br at 3.01 Å
   Br (0.303, 0.303, 0.000): 3 Eu at 3.01 Å
2) P4/n, 92.2 Å³ per formula unit, relative energy 0 meV/atom; a = 11.454 Å, c = 7.028 Å; origin choice 2
   Eu (0.750, 0.750, 0.859): 8 Br at 3.10 Å
   Eu (0.412, 0.899, 0.249): 8 Br at 3.07–3.44 Å
   Br (0.250, 0.750, 0.500): 4 Eu at 3.07 Å
   Br (0.250, 0.750, 0.000): 4 Eu at 3.07 Å
   Br (0.542, 0.662, 0.106): 4 Eu at 3.10–3.26 Å
   Br (0.039, 0.343, 0.372): 4 Eu at 3.10–3.44 Å


## EuBr3 polymorphs

A) Cmcm, 115.2 Å³ per formula unit, energy above the lowest 0 meV/atom; a = 4.015 Å, b = 12.718 Å, c = 9.027 Å
   Eu (0.500, 0.242, 0.250): 8 Br at 2.84–3.10 Å
   Br (0.000, 0.353, 0.066): 3 Eu at 2.96–3.10 Å
   Br (0.000, 0.084, 0.250): 2 Eu at 2.84 Å
B) P2_1/m, 119.4 Å³ per formula unit, energy above the lowest 19 meV/atom; a = 7.434 Å, b = 3.980 Å, c = 8.163 Å, β = 98.7 °
   Eu (0.363, 0.750, 0.734): 8 Br at 2.87–3.15 Å
   Br (0.304, 0.250, 0.464): 3 Eu at 2.96–3.15 Å
   Br (0.110, 0.250, 0.811): 2 Eu at 2.87 Å
   Br (0.624, 0.250, 0.878): 3 Eu at 2.90–3.15 Å


## EuC10 polymorphs

a) Im-3, 108.1 Å³ per formula unit, energy above the lowest 0 meV/atom; a = 10.907 Å
   Eu (0.283, 0.500, 0.000): 22 C at 2.96–3.26 Å, 5 Eu at 3.89–4.73 Å
   C (0.263, 0.288, 0.565): 3 C at 1.43 Å, 2 Eu at 2.96–3.26 Å
   C (0.393, 0.368, 0.780): 3 C at 1.43 Å, 2 Eu at 3.04–3.14 Å
   C (0.822, 0.500, 0.434): 3 C at 1.44 Å, 3 Eu at 3.06–3.15 Å

b) Im-3, 161.9 Å³ per formula unit, energy above the lowest 522 meV/atom; a = 12.478 Å
   Eu (0.000, 0.875, 0.500): 14 C at 2.60–3.36 Å, 5 Eu at 3.11–4.94 Å
   C (0.000, 0.405, 0.137): 2 C at 1.43 Å, 3 Eu at 2.60–3.20 Å
   C (0.057, 0.356, 0.224): 3 C at 1.38–1.43 Å, 1 Eu at 2.70 Å
   C (0.820, 0.752, 0.658): 3 C at 1.38–1.46 Å, 1 Eu at 3.36 Å